# Crystal structures (calculated, from a machine-learned potential, ±1.5 kcal/mol per atom)

### VOs
Space group P-6m2 (No. 187), 2 atoms in the conventional cell
Cell: a = 2.737 Å, c = 4.254 Å
V ×1 at 0.3333 0.6667 0.5000
Os ×1 at 0.6667 0.3333 0.0000
Volume 27.6 Å³ per formula unit, formation energy 0 kcal/mol
Same arrangement of atoms: ReCo, CrRh, YZr, HoZr

---

### Th2Ge3
Space group P-6m2 (No. 187), 5 atoms in the conventional cell
Cell: a = 4.260 Å, c = 7.808 Å
Th ×2 at 0.3333 0.6667 0.2375
Ge ×1 at 0.6667 0.3333 0.5000
Ge ×1 at 0.0000 0.0000 0.0000
Ge ×1 at 0.0000 0.0000 0.5000
Volume 122.7 Å³ per formula unit, formation energy -71 kcal/mol
Same arrangement of atoms: U2Ge3, Tb2Si3, Np2Si3

---

### Li4V3OF11
Space group P1 (No. 1), 38 atoms in the conventional cell
Cell: a = 4.927 Å, b = 5.373 Å, c = 15.488 Å, α = 96.30 °, β = 90.07 °, γ = 91.02 °
Li ×1 at 0.5191 0.1697 0.8331
Li ×1 at 0.5244 0.2069 0.5645
Li ×1 at 0.0101 0.0433 0.2079
Li ×1 at 0.5069 0.1845 0.1114
Li ×1 at 0.0205 0.6658 0.8314
Li ×1 at 0.0048 0.6920 0.5631
Li ×1 at 0.5195 0.7764 0.4566
Li ×1 at 0.0359 0.5949 0.1003
V ×1 at 0.0027 0.2838 0.6719
V ×1 at 0.5093 0.1690 0.3358
V ×1 at 0.4979 0.5195 0.9910
V ×1 at 0.0271 0.0442 0.9923
V ×1 at 0.5337 0.8146 0.6755
V ×1 at 0.0092 0.6592 0.3316
O ×1 at 0.8109 0.9966 0.6276
O ×1 at 0.2251 0.3248 0.0376
F ×1 at 0.7061 0.2156 0.9485
F ×1 at 0.3334 0.1243 0.7142
F ×1 at 0.8415 0.0219 0.1052
F ×1 at 0.6226 0.1315 0.4486
F ×1 at 0.8499 0.3469 0.7825
F ×1 at 0.3553 0.1762 0.2233
F ×1 at 0.3437 0.4975 0.8799
F ×1 at 0.1824 0.3383 0.5654
F ×1 at 0.8355 0.3234 0.2947
F ×1 at 0.7127 0.4964 0.6232
F ×1 at 0.8201 0.7185 0.9593
F ×1 at 0.3356 0.5041 0.3704
F ×1 at 0.2025 0.6246 0.7076
F ×1 at 0.6807 0.5063 0.1023
F ×1 at 0.8610 0.6504 0.4446
F ×1 at 0.6843 0.8369 0.7864
F ×1 at 0.1838 0.9855 0.8826
F ×1 at 0.1168 0.6999 0.2180
F ×1 at 0.3527 0.8224 0.5591
F ×1 at 0.6905 0.8440 0.3025
F ×1 at 0.3027 0.8281 0.0442
F ×1 at 0.1892 0.9860 0.3666
Volume 203.7 Å³ per formula unit, formation energy -1353 kcal/mol

---

### Sr3MgMn2O7
Space group Pmm2 (No. 25), 13 atoms in the conventional cell
Cell: a = 3.715 Å, b = 3.924 Å, c = 11.538 Å
Sr ×1 at 0.0000 0.5000 0.0623
Sr ×1 at 0.0000 0.5000 0.3627
Sr ×1 at 0.5000 0.0000 0.5872
Mg ×1 at 0.5000 0.0000 0.8728
Mn ×1 at 0.0000 0.5000 0.7595
Mn ×1 at 0.5000 0.0000 0.2132
O ×1 at 0.0000 0.0000 0.2107
O ×1 at 0.5000 0.5000 0.2117
O ×1 at 0.5000 0.5000 0.8373
O ×1 at 0.0000 0.0000 0.7820
O ×1 at 0.5000 0.0000 0.3831
O ×1 at 0.5000 0.0000 0.0401
O ×1 at 0.0000 0.5000 0.5836
Volume 168.2 Å³ per formula unit, formation energy -813 kcal/mol

---

### Ti2SbP
Space group P6_3/mmc (No. 194), 8 atoms in the conventional cell
Cell: a = 3.629 Å, c = 12.499 Å
Ti ×4 at 0.6667 0.3333 0.6014
Sb ×2 at 0.6667 0.3333 0.2500
P ×2 at 0.0000 0.0000 0.5000
Volume 71.3 Å³ per formula unit, formation energy -91 kcal/mol
Same arrangement of atoms: Hf2SbP

---

### TiMnRh2
Space group Fm-3m (No. 225), 16 atoms in the conventional cell
Cell: a = 6.112 Å
Ti ×4 at 0.5000 0.5000 0.0000
Mn ×4 at 0.5000 0.5000 0.5000
Rh ×8 at 0.7500 0.7500 0.2500
Volume 57.1 Å³ per formula unit, formation energy -62 kcal/mol
Same arrangement of atoms: MgRh2Ga, TaNb2Re, MgZrPd2, Hf2TcNi

---

### Ho2TiO5
Space group Pnma (No. 62), 32 atoms in the conventional cell
Cell: a = 10.268 Å, b = 3.671 Å, c = 11.195 Å
Ho ×4 at 0.1164 0.7500 0.7767
Ho ×4 at 0.1364 0.7500 0.4438
Ti ×4 at 0.1729 0.7500 0.1189
O ×4 at 0.0060 0.2500 0.3947
O ×4 at 0.0049 0.7500 0.1534
O ×4 at 0.2245 0.7500 0.9563
O ×4 at 0.2350 0.2500 0.1162
O ×4 at 0.2448 0.2500 0.7707
Volume 105.5 Å³ per formula unit, formation energy -692 kcal/mol

---

### Ca4Al6CrO16
Space group I-4 (No. 82), 54 atoms in the conventional cell
Cell: a = 9.205 Å, c = 9.366 Å
Ca ×8 at 0.2396 0.2075 0.2253
Al ×8 at 0.7519 0.5148 0.0052
Al ×2 at 0.0000 0.5000 0.2500
Al ×2 at 0.5000 0.0000 0.2500
Cr ×2 at 0.5000 0.5000 0.5000
O ×8 at 0.1483 0.4304 0.1539
O ×8 at 0.4785 0.1584 0.1545
O ×8 at 0.1481 0.1656 0.4546
O ×8 at 0.1463 0.0081 0.1013
Volume 396.8 Å³ per formula unit, formation energy -2003 kcal/mol
Same arrangement of atoms: Ca4Al6SO16

# Crystal structures (±0.05 eV per atom)

### KHPO3
Space group P-1 (No. 2), 48 atoms in the conventional cell
Cell: a = 8.212 Å, b = 8.246 Å, c = 10.666 Å, α = 81.29 °, β = 85.12 °, γ = 88.27 °
K ×2 at 0.5869 0.6882 0.0733; neighbours 7 O at 2.66–3.39 Å, 1 H at 2.70 Å
K ×2 at 0.2894 0.1060 0.5793; neighbours 7 O at 2.68–3.37 Å, 2 H at 2.76–2.79 Å
K ×2 at 0.8193 0.2204 0.0496; neighbours 6 O at 2.62–3.14 Å, 2 H at 2.80–2.83 Å
K ×2 at 0.2322 0.7043 0.4515; neighbours 6 O at 2.59–3.31 Å, 2 H at 2.82–2.89 Å
P ×2 at 0.6301 0.9986 0.7986; neighbours 4 O at 1.48–1.62 Å
P ×2 at 0.2132 0.4571 0.2142; neighbours 4 O at 1.47–1.62 Å
P ×2 at 0.5161 0.2866 0.2857; neighbours 4 O at 1.47–1.62 Å
P ×2 at 0.0613 0.1422 0.3061; neighbours 4 O at 1.48–1.63 Å
H ×2 at 0.1628 0.4094 0.6289; neighbours 2 K at 2.79–2.89 Å
H ×2 at 0.2511 0.4216 0.6360; neighbours 2 K at 2.76–2.82 Å
H ×2 at 0.1170 0.1874 0.9065; neighbours 2 K at 2.70–2.80 Å
H ×2 at 0.0828 0.2522 0.8585; neighbours 1 K at 2.83 Å
O ×2 at 0.5488 0.1864 0.4090; neighbours 1 P at 1.48 Å, 3 K at 2.69–2.71 Å
O ×2 at 0.5294 0.1378 0.7401; neighbours 1 P at 1.48 Å, 3 K at 2.72–2.89 Å
O ×2 at 0.6397 0.4006 0.2169; neighbours 1 P at 1.47 Å, 2 K at 2.67–2.79 Å
O ×2 at 0.3052 0.9978 0.0766; neighbours 1 P at 1.48 Å, 3 K at 2.68–3.39 Å
O ×2 at 0.0348 0.1934 0.4333; neighbours 1 P at 1.48 Å, 2 K at 2.60–2.73 Å
O ×2 at 0.1062 0.5721 0.2773; neighbours 1 P at 1.47 Å, 1 K at 2.59 Å
O ×2 at 0.2286 0.0313 0.3101; neighbours 2 P at 1.61–1.63 Å, 2 K at 2.88–3.11 Å
O ×2 at 0.9335 0.0560 0.2540; neighbours 1 P at 1.48 Å, 2 K at 2.62–2.68 Å
O ×2 at 0.3450 0.3816 0.3129; neighbours 2 P at 1.61 Å, 2 K at 3.31–3.37 Å
O ×2 at 0.4714 0.1700 0.1847; neighbours 2 P at 1.62 Å, 2 K at 2.90–3.10 Å
O ×2 at 0.2994 0.5135 0.0876; neighbours 1 P at 1.49 Å, 3 K at 2.65–2.78 Å
O ×2 at 0.1159 0.2948 0.1986; neighbours 2 P at 1.62 Å, 1 K at 3.14 Å
Volume 88.9 Å³ per formula unit, formation energy -12.69 eV per formula unit

---

### CsAuI4O12
Space group C2 (No. 5), 36 atoms in the conventional cell
Cell: a = 13.648 Å, b = 5.521 Å, c = 8.431 Å, β = 108.79 °
Cs ×2 at 0.0000 0.9483 0.5000; neighbours 12 O at 2.95–3.48 Å
Au ×2 at 0.0000 0.7798 0.0000; neighbours 4 O at 1.97 Å
I ×4 at 0.6772 0.0255 0.3298; neighbours 3 O at 1.79–1.88 Å
I ×4 at 0.8445 0.4788 0.1510; neighbours 3 O at 1.78–1.89 Å
O ×4 at 0.5988 0.2985 0.2297; neighbours 1 I at 1.88 Å, 1 Au at 1.97 Å, 1 Cs at 3.11 Å
O ×4 at 0.7930 0.1101 0.2886; neighbours 1 I at 1.79 Å, 1 Cs at 2.95 Å
O ×4 at 0.7033 0.1451 0.5374; neighbours 1 I at 1.80 Å, 1 Cs at 3.17 Å
O ×4 at 0.9678 0.4136 0.3005; neighbours 1 I at 1.78 Å, 2 Cs at 3.02–3.36 Å
O ×4 at 0.8514 0.3079 0.9737; neighbours 1 I at 1.80 Å
O ×4 at 0.8794 0.7845 0.0833; neighbours 1 I at 1.89 Å, 1 Au at 1.99 Å, 1 Cs at 3.48 Å
Volume 300.7 Å³ per formula unit, formation energy -8.60 eV per formula unit

---

### BaRe2H8O12
Space group P2_1/c (No. 14), 92 atoms in the conventional cell
Cell: a = 7.322 Å, b = 12.309 Å, c = 14.128 Å, β = 121.10 °
Ba ×4 at 0.3242 0.7497 0.5707; neighbours 10 O at 2.81–2.91 Å
Re ×4 at 0.6655 0.8872 0.9100; neighbours 4 O at 1.72–1.74 Å
Re ×4 at 0.7892 0.5713 0.0382; neighbours 4 O at 1.72 Å
H ×4 at 0.1481 0.6012 0.7075; neighbours 1 O at 0.98 Å
H ×4 at 0.3776 0.6352 0.7946; neighbours 1 O at 0.97 Å
H ×4 at 0.6935 0.6088 0.7845; neighbours 1 O at 0.97 Å
H ×4 at 0.8223 0.6906 0.7601; neighbours 1 O at 0.98 Å
H ×4 at 0.1355 0.7622 0.2988; neighbours 1 O at 0.98 Å
H ×4 at 0.0287 0.6572 0.3065; neighbours 1 O at 0.97 Å
H ×4 at 0.1319 0.5154 0.3989; neighbours 1 O at 0.97 Å
H ×4 at 0.1454 0.4613 0.3041; neighbours 1 O at 0.98 Å
O ×4 at 0.5489 0.8695 0.7693; neighbours 1 Re at 1.73 Å, 1 Ba at 2.83 Å
O ×4 at 0.8963 0.8113 0.9804; neighbours 1 Re at 1.73 Å, 1 Ba at 2.81 Å
O ×4 at 0.7298 0.0231 0.9450; neighbours 1 Re at 1.74 Å, 1 Ba at 2.81 Å
O ×4 at 0.4924 0.8463 0.9515; neighbours 1 Re at 1.72 Å, 1 Ba at 2.81 Å
O ×4 at 0.0588 0.5912 0.0901; neighbours 1 Re at 1.73 Å, 1 Ba at 2.87 Å
O ×4 at 0.7045 0.6549 0.1058; neighbours 1 Re at 1.72 Å, 1 Ba at 2.82 Å
O ×4 at 0.7429 0.4374 0.0572; neighbours 1 Re at 1.73 Å, 1 Ba at 2.81 Å
O ×4 at 0.6444 0.6007 0.8981; neighbours 1 Re at 1.73 Å
O ×4 at 0.2472 0.6625 0.7311; neighbours 2 H at 0.97 Å, 1 Ba at 2.82 Å
O ×4 at 0.7076 0.6364 0.7242; neighbours 2 H at 0.97 Å, 1 Ba at 2.87 Å
O ×4 at 0.0565 0.7322 0.3314; neighbours 2 H at 0.97 Å, 1 Ba at 2.91 Å
O ×4 at 0.0489 0.5018 0.3201; neighbours 2 H at 0.97 Å
Volume 272.6 Å³ per formula unit, formation energy -36.33 eV per formula unit